Relaxed crystal structures (computed, from a machine-learned potential, ±5 kJ/mol per atom)

SrH8Cl2O12
Space group P-1 (No. 2), 46 atoms in the conventional cell
Cell: a = 7.083 Å, b = 7.357 Å, c = 9.865 Å, α = 87.12 °, β = 86.36 °, γ = 72.46 °
Sr ×2 at 0.4601 0.0726 0.2754
H ×2 at 0.7283 0.1722 0.0239
H ×2 at 0.7409 0.9582 0.0118
H ×2 at 0.3473 0.7732 0.4748
H ×2 at 0.5769 0.7164 0.4690
H ×2 at 0.0587 0.3066 0.4371
H ×2 at 0.1550 0.4575 0.3781
H ×2 at 0.2353 0.3536 0.0317
H ×2 at 0.0760 0.2989 0.1220
Cl ×2 at 0.0281 0.8428 0.2961
Cl ×2 at 0.6408 0.5178 0.2180
O ×2 at 0.6801 0.0717 0.0641
O ×2 at 0.2131 0.2513 0.0897
O ×2 at 0.4581 0.8228 0.4835
O ×2 at 0.1796 0.3219 0.3946
O ×2 at 0.1302 0.7156 0.4045
O ×2 at 0.7823 0.4379 0.1083
O ×2 at 0.5466 0.7163 0.1853
O ×2 at 0.4924 0.4199 0.2306
O ×2 at 0.8262 0.9268 0.3446
O ×2 at 0.1208 0.9912 0.2707
O ×2 at 0.0391 0.7380 0.1772
O ×2 at 0.7391 0.4979 0.3429
Volume 244.4 Å³ per formula unit, formation energy -2124 kJ/mol

DyNiGa4
Space group Cmcm (No. 63), 24 atoms in the conventional cell
Cell: a = 4.056 Å, b = 15.213 Å, c = 6.469 Å
Dy ×4 at 0.0000 0.6179 0.2500
Ga ×4 at 0.5000 0.5000 0.5000
Ga ×4 at 0.5000 0.9287 0.2500
Ga ×8 at 0.0000 0.8141 0.4500
Ni ×4 at 0.5000 0.7763 0.2500
Volume 99.8 Å³ per formula unit, formation energy -360 kJ/mol

NiSi2O6
Space group C2/c (No. 15), 36 atoms in the conventional cell
Cell: a = 9.228 Å, b = 8.272 Å, c = 5.207 Å, β = 111.10 °
Si ×8 at 0.3045 0.5930 0.2499
Ni ×4 at 0.0000 0.4165 0.2500
O ×8 at 0.6379 0.5025 0.9605
O ×8 at 0.8561 0.2794 0.2920
O ×8 at 0.8910 0.5855 0.3646
Volume 92.7 Å³ per formula unit, formation energy -1884 kJ/mol